## Relaxed crystal structures (computed, machine-learned potential, ±3 kJ/mol per atom)

Sr3YI9
Space group Pc (No. 7), 52 atoms in the conventional cell
Cell: a = 8.204 Å, b = 7.514 Å, c = 32.294 Å, β = 91.79 °
Sr ×2 at 0.6669 0.9653 0.0673; neighbours 7 I at 3.25–3.42 Å
Sr ×2 at 0.7006 0.0015 0.3085; neighbours 8 I at 3.22–3.63 Å
Sr ×2 at 0.3283 0.9832 0.4304; neighbours 8 I at 3.26–4.29 Å
Sr ×2 at 0.2847 0.9792 0.1906; neighbours 8 I at 3.24–3.73 Å
Sr ×2 at 0.2116 0.5352 0.3086; neighbours 8 I at 3.22–3.67 Å
Sr ×2 at 0.1673 0.5235 0.0703; neighbours 7 I at 3.22–3.54 Å
Y ×2 at 0.7968 0.5224 0.1932; neighbours 8 I at 3.02–3.40 Å
Y ×2 at 0.8352 0.5464 0.4336; neighbours 7 I at 3.05–3.37 Å
I ×2 at 0.9716 0.8081 0.1321; neighbours 1 Y at 3.28 Å, 3 Sr at 3.37–3.42 Å
I ×2 at 0.9831 0.8262 0.2479; neighbours 1 Y at 3.24 Å, 3 Sr at 3.34–3.45 Å
I ×2 at 0.9959 0.8233 0.3726; neighbours 1 Y at 3.18 Å, 3 Sr at 3.41–3.51 Å
I ×2 at 0.8906 0.7143 0.0069; neighbours 1 Y at 3.10 Å, 2 Sr at 3.31–3.33 Å
I ×2 at 0.8381 0.3326 0.1050; neighbours 1 Y at 3.21 Å, 2 Sr at 3.29–3.31 Å
I ×2 at 0.8444 0.3942 0.2937; neighbours 2 Sr at 3.22 Å, 1 Y at 3.40 Å
I ×2 at 0.6406 0.1621 0.2032; neighbours 1 Y at 3.02 Å, 2 Sr at 3.24–3.63 Å
I ×2 at 0.6562 0.2091 0.4015; neighbours 1 Y at 3.09 Å, 2 Sr at 3.34–3.42 Å
I ×2 at 0.6015 0.7477 0.4885; neighbours 1 Y at 3.05 Å, 2 Sr at 3.36 Å
I ×2 at 0.5007 0.6722 0.1331; neighbours 1 Y at 3.26 Å, 3 Sr at 3.38–3.54 Å
I ×2 at 0.5110 0.6879 0.2482; neighbours 1 Y at 3.23 Å, 3 Sr at 3.38–3.40 Å
I ×2 at 0.5281 0.6942 0.3711; neighbours 3 Sr at 3.36–3.45 Å, 1 Y at 3.37 Å
I ×2 at 0.3928 0.7553 0.0097; neighbours 3 Sr at 3.24–3.28 Å
I ×2 at 0.3350 0.1528 0.0983; neighbours 3 Sr at 3.22–3.29 Å
I ×2 at 0.3236 0.1199 0.3012; neighbours 4 Sr at 3.22–4.29 Å
I ×2 at 0.1446 0.3885 0.2011; neighbours 1 Y at 3.03 Å, 2 Sr at 3.30–3.67 Å
I ×2 at 0.1355 0.3533 0.4015; neighbours 1 Y at 3.07 Å, 2 Sr at 3.32–3.37 Å
I ×2 at 0.0847 0.7517 0.4899; neighbours 1 Y at 3.11 Å, 2 Sr at 3.31–3.37 Å
Volume 497.4 Å³ per formula unit, formation energy -2287 kJ/mol

Ta2I5
Space group P1 (No. 1), 7 atoms in the conventional cell
Cell: a = 6.413 Å, b = 6.422 Å, c = 7.203 Å, α = 69.58 °, β = 77.34 °, γ = 70.49 °
Ta ×1 at 0.7014 0.5892 0.9513; neighbours 1 Ta at 2.59 Å, 5 I at 2.76–2.95 Å
Ta ×1 at 0.3511 0.9382 0.9497; neighbours 1 Ta at 2.59 Å, 5 I at 2.76–2.94 Å
I ×1 at 0.0063 0.1859 0.2019; neighbours 2 Ta at 2.94 Å
I ×1 at 0.5520 0.2904 0.8387; neighbours 2 Ta at 2.77–2.81 Å
I ×1 at 0.3939 0.5606 0.2870; neighbours 2 Ta at 2.76 Å
I ×1 at 0.5670 0.8855 0.5802; neighbours 2 Ta at 2.80 Å
I ×1 at 0.0399 0.8001 0.8278; neighbours 2 Ta at 2.76–2.83 Å
Volume 260.3 Å³ per formula unit, formation energy -54 kJ/mol

TaI5
Space group Pnma (No. 62), 48 atoms in the conventional cell
Cell: a = 13.838 Å, b = 19.880 Å, c = 6.516 Å
Ta ×8 at 0.6252 0.1386 0.9992; neighbours 6 I at 2.63–2.91 Å
I ×8 at 0.5394 0.4455 0.7455; neighbours 1 Ta at 2.63 Å
I ×4 at 0.7958 0.7500 0.7346; neighbours 2 Ta at 2.91 Å
I ×8 at 0.2106 0.0548 0.2454; neighbours 1 Ta at 2.64 Å
I ×4 at 0.5463 0.2500 0.7638; neighbours 2 Ta at 2.91 Å
I ×8 at 0.7836 0.1511 0.7604; neighbours 1 Ta at 2.70 Å
I ×8 at 0.0333 0.8487 0.7381; neighbours 1 Ta at 2.70 Å
Volume 224.1 Å³ per formula unit, formation energy -293 kJ/mol

Ta7Te24I10
Space group P-1 (No. 2), 41 atoms in the conventional cell
Cell: a = 6.715 Å, b = 7.732 Å, c = 26.178 Å, α = 94.77 °, β = 91.07 °, γ = 101.77 °
Ta ×2 at 0.2504 0.9978 0.5004; neighbours 8 Te at 2.83–2.86 Å, 2 Ta at 3.35–3.37 Å
Ta ×2 at 0.1093 0.4351 0.2148; neighbours 8 Te at 2.83–2.86 Å, 2 Ta at 3.35 Å
Ta ×2 at 0.6093 0.4313 0.2149; neighbours 8 Te at 2.84–2.86 Å, 2 Ta at 3.35 Å
Ta ×1 at 0.0000 0.0000 0.0000; neighbours 6 I at 2.72–2.76 Å
Te ×2 at 0.4556 0.7828 0.5564; neighbours 1 Te at 2.81 Å, 2 Ta at 2.84 Å
Te ×2 at 0.4364 0.7377 0.4488; neighbours 1 Te at 2.81 Å, 2 Ta at 2.84 Å, 1 I at 3.20 Å
Te ×2 at 0.9940 0.9952 0.4119; neighbours 1 Te at 2.78 Å, 2 Ta at 2.85 Å
Te ×2 at 0.0705 0.2904 0.4832; neighbours 1 Te at 2.78 Å, 2 Ta at 2.83 Å
Te ×2 at 0.3673 0.4433 0.3027; neighbours 1 Te at 2.80 Å, 2 Ta at 2.84 Å, 1 I at 3.20 Å
Te ×2 at 0.2886 0.1427 0.2323; neighbours 1 Te at 2.80 Å, 2 Ta at 2.83 Å
Te ×2 at 0.4293 0.7250 0.1985; neighbours 1 Te at 2.76 Å, 2 Ta at 2.84 Å
Te ×2 at 0.3534 0.4351 0.1265; neighbours 1 Te at 2.76 Å, 2 Ta at 2.86 Å
Te ×2 at 0.9058 0.6520 0.1592; neighbours 1 Te at 2.82 Å, 2 Ta at 2.84 Å
Te ×2 at 0.1858 0.7829 0.7288; neighbours 1 Te at 2.77 Å, 2 Ta at 2.84 Å
Te ×2 at 0.2050 0.8343 0.8349; neighbours 1 Te at 2.77 Å, 2 Ta at 2.85 Å
Te ×2 at 0.0777 0.3088 0.7325; neighbours 1 Te at 2.82 Å, 2 Ta at 2.83 Å, 1 I at 3.12 Å
I ×2 at 0.4597 0.8605 0.3351; neighbours 2 Te at 3.20 Å
I ×2 at 0.8999 0.5613 0.3776; neighbours 1 Te at 3.12 Å
I ×2 at 0.6897 0.7680 0.0376; neighbours 1 Ta at 2.72 Å
I ×2 at 0.1526 0.7181 0.9570; neighbours 1 Ta at 2.76 Å
I ×2 at 0.7625 0.0013 0.9130; neighbours 1 Ta at 2.76 Å
Volume 1325.2 Å³ per formula unit, formation energy -1452 kJ/mol

Ta3TeI7
Space group P6_3mc (No. 186), 22 atoms in the conventional cell
Cell: a = 7.574 Å, c = 13.825 Å
Ta ×6 at 0.8683 0.7367 0.2499; neighbours 1 Te at 2.71 Å, 5 I at 2.73–3.02 Å
Te ×2 at 0.0000 0.0000 0.4006; neighbours 3 Ta at 2.71 Å
I ×6 at 0.9958 0.4979 0.8604; neighbours 2 Ta at 2.89 Å
I ×2 at 0.6667 0.3333 0.1452; neighbours 3 Ta at 3.02 Å
I ×6 at 0.1697 0.3393 0.1173; neighbours 2 Ta at 2.73 Å
Volume 343.4 Å³ per formula unit, formation energy -613 kJ/mol
Same arrangement of atoms: Ta3SeI7, Nb3TeI7

TaTe4I
Space group P-1 (No. 2), 12 atoms in the conventional cell
Cell: a = 6.660 Å, b = 7.812 Å, c = 8.423 Å, α = 112.69 °, β = 102.66 °, γ = 101.08 °
Ta ×2 at 0.7505 0.9986 0.0013; neighbours 8 Te at 2.84–2.85 Å, 2 Ta at 3.32 Å
Te ×2 at 0.1216 0.3336 0.1716; neighbours 1 Te at 2.83 Å, 2 Ta at 2.84 Å, 1 I at 3.14 Å
Te ×2 at 0.0338 0.8787 0.2120; neighbours 1 Te at 2.83 Å, 2 Ta at 2.84 Å
Te ×2 at 0.3817 0.8549 0.6863; neighbours 1 Te at 2.81 Å, 2 Ta at 2.84 Å, 1 I at 3.20 Å
Te ×2 at 0.5403 0.2553 0.9257; neighbours 1 Te at 2.81 Å, 2 Ta at 2.84 Å
I ×2 at 0.2496 0.3978 0.5763; neighbours 2 Te at 3.14–3.20 Å
Volume 187.7 Å³ per formula unit, formation energy -196 kJ/mol